Relaxed crystal structures (computed, ±6 kJ/mol per atom)

TbIr2Si2
Space group I4/mmm (No. 139), 10 atoms in the conventional cell
Cell: a = 4.047 Å, c = 9.897 Å
Tb ×2 at 0.5000 0.5000 0.5000; neighbours 10 Si at 3.11–3.74 Å, 8 Ir at 3.20 Å, 4 Tb at 4.05 Å
Si ×4 at 0.0000 0.0000 0.6219; neighbours 4 Ir at 2.39 Å, 1 Si at 2.41 Å, 5 Tb at 3.11–3.74 Å
Ir ×4 at 0.0000 0.5000 0.7500; neighbours 4 Si at 2.39 Å, 4 Ir at 2.86 Å, 4 Tb at 3.20 Å
Volume 81.0 Å³ per formula unit, formation energy -522 kJ/mol
Same arrangement of atoms: GdRh2Si2, LaCu2Ge2, SmOs2Si2, NdNi2Ge2

TbIrSi
Space group Pnma (No. 62), 12 atoms in the conventional cell
Cell: a = 6.868 Å, b = 4.196 Å, c = 7.381 Å
Tb ×4 at 0.9982 0.7500 0.8152; neighbours 6 Si at 2.93–3.43 Å, 6 Ir at 2.98–3.28 Å, 6 Tb at 3.44–4.20 Å
Si ×4 at 0.2995 0.2500 0.8900; neighbours 4 Ir at 2.46–2.59 Å, 6 Tb at 2.93–3.43 Å
Ir ×4 at 0.1540 0.2500 0.5669; neighbours 4 Si at 2.46–2.59 Å, 6 Tb at 2.98–3.28 Å, 2 Ir at 3.14 Å
Volume 53.2 Å³ per formula unit, formation energy -304 kJ/mol

Tb2Ir3Si5
Space group Ibam (No. 72), 40 atoms in the conventional cell
Cell: a = 9.911 Å, b = 11.385 Å, c = 5.787 Å
Tb ×8 at 0.2292 0.3693 0.0000; neighbours 10 Si at 2.91–3.24 Å, 7 Ir at 3.04–3.40 Å, 4 Tb at 3.99–4.15 Å
Si ×8 at 0.6561 0.6051 0.5000; neighbours 3 Ir at 2.31–2.43 Å, 2 Si at 2.53 Å, 4 Tb at 2.91–3.12 Å
Si ×8 at 0.0000 0.7742 0.7500; neighbours 3 Ir at 2.39–2.57 Å, 2 Si at 2.53 Å, 4 Tb at 3.15–3.24 Å
Si ×4 at 0.0000 0.5000 0.2500; neighbours 4 Ir at 2.43 Å, 4 Tb at 3.08 Å
Ir ×4 at 0.0000 0.0000 0.7500; neighbours 6 Si at 2.43–2.57 Å, 2 Ir at 2.89 Å, 4 Tb at 3.39 Å
Ir ×8 at 0.8862 0.6398 0.5000; neighbours 5 Si at 2.31–2.43 Å, 5 Tb at 3.04–3.40 Å
Volume 163.3 Å³ per formula unit, formation energy -940 kJ/mol

TbIr2Si2
Space group P4/nmm (No. 129), 10 atoms in the conventional cell, origin choice 2
Cell: a = 4.100 Å, c = 9.759 Å
Tb ×2 at 0.7500 0.7500 0.2549; neighbours 9 Ir at 3.12–3.64 Å, 9 Si at 3.14–3.76 Å, 4 Tb at 4.10 Å
Si ×2 at 0.7500 0.2500 0.5000; neighbours 4 Ir at 2.40 Å, 4 Tb at 3.15 Å
Si ×2 at 0.7500 0.7500 0.8691; neighbours 5 Ir at 2.35–2.42 Å, 5 Tb at 3.14–3.76 Å
Ir ×2 at 0.7500 0.2500 0.0000; neighbours 4 Si at 2.42 Å, 4 Ir at 2.90 Å, 4 Tb at 3.22 Å
Ir ×2 at 0.7500 0.7500 0.6281; neighbours 5 Si at 2.35–2.40 Å, 5 Tb at 3.12–3.64 Å
Volume 82.0 Å³ per formula unit, formation energy -502 kJ/mol
Same arrangement of atoms: NdPt2Si2, CeIr2Ge2, ThIr2Ge2, SmNi2As2

Th2IrSi3
Space group Imm2 (No. 44), 12 atoms in the conventional cell
Cell: a = 4.117 Å, b = 4.181 Å, c = 14.116 Å
Th ×2 at 0.5000 0.0000 0.2481; neighbours 8 Si at 3.13 Å, 4 Ir at 3.18 Å, 8 Th at 4.07–4.18 Å
Th ×2 at 0.5000 0.5000 0.4995; neighbours 2 Ir at 3.10 Å, 10 Si at 3.16–3.18 Å, 8 Th at 4.07–4.18 Å
Si ×2 at 0.0000 0.0000 0.4149; neighbours 1 Si at 2.37 Å, 2 Ir at 2.38 Å, 6 Th at 3.13–3.17 Å
Si ×2 at 0.0000 0.5000 0.1693; neighbours 1 Ir at 2.34 Å, 2 Si at 2.39 Å, 6 Th at 3.14–3.18 Å
Si ×2 at 0.5000 0.5000 0.0831; neighbours 3 Si at 2.37–2.39 Å, 6 Th at 3.13–3.16 Å
Ir ×2 at 0.0000 0.5000 0.3350; neighbours 3 Si at 2.34–2.38 Å, 6 Th at 3.10–3.18 Å
Volume 121.5 Å³ per formula unit, formation energy -547 kJ/mol

ThIr2Si2
Space group P4/nmm (No. 129), 10 atoms in the conventional cell, origin choice 2
Cell: a = 4.152 Å, c = 9.875 Å
Th ×2 at 0.2500 0.2500 0.2552; neighbours 9 Ir at 3.16–3.66 Å, 9 Si at 3.18–3.82 Å, 4 Th at 4.15 Å
Si ×2 at 0.2500 0.7500 0.5000; neighbours 4 Ir at 2.42 Å, 4 Th at 3.19 Å
Si ×2 at 0.2500 0.2500 0.8685; neighbours 5 Ir at 2.40–2.45 Å, 5 Th at 3.18–3.82 Å
Ir ×2 at 0.2500 0.7500 0.0000; neighbours 4 Si at 2.45 Å, 4 Ir at 2.94 Å, 4 Th at 3.27 Å
Ir ×2 at 0.2500 0.2500 0.6257; neighbours 5 Si at 2.40–2.42 Å, 5 Th at 3.16–3.66 Å
Volume 85.1 Å³ per formula unit, formation energy -526 kJ/mol
Same arrangement of atoms: HoIr2Si2, SrAu2Al2, TbIr2Ge2, SmPt2Ge2

TiIrSi
Space group Pnma (No. 62), 12 atoms in the conventional cell
Cell: a = 6.229 Å, b = 3.849 Å, c = 7.181 Å
Ti ×4 at 0.0223 0.7500 0.6799; neighbours 5 Si at 2.68–2.71 Å, 6 Ir at 2.86–2.91 Å, 6 Ti at 3.23–3.85 Å
Si ×4 at 0.7722 0.7500 0.1238; neighbours 4 Ir at 2.38–2.43 Å, 5 Ti at 2.68–2.71 Å
Ir ×4 at 0.1556 0.7500 0.0612; neighbours 4 Si at 2.38–2.43 Å, 6 Ti at 2.86–2.91 Å, 2 Ir at 2.87 Å
Volume 43.0 Å³ per formula unit, formation energy -284 kJ/mol

Tm5Ir4Si10
Space group P4/mbm (No. 127), 38 atoms in the conventional cell
Cell: a = 12.469 Å, c = 4.196 Å
Tm ×2 at 0.5000 0.5000 0.0000; neighbours 12 Si at 2.85–3.24 Å, 4 Ir at 3.07 Å, 2 Tm at 4.20 Å
Tm ×4 at 0.6743 0.1743 0.5000; neighbours 8 Si at 2.84–3.01 Å, 4 Ir at 3.02 Å, 5 Tm at 3.69–4.20 Å
Tm ×4 at 0.8844 0.3844 0.5000; neighbours 10 Si at 3.15–3.22 Å, 4 Ir at 3.20 Å, 6 Tm at 3.69–4.20 Å
Si ×4 at 0.5661 0.0661 0.0000; neighbours 1 Si at 2.33 Å, 2 Ir at 2.42 Å, 6 Tm at 2.84–3.15 Å
Si ×8 at 0.6648 0.7006 0.0000; neighbours 2 Ir at 2.36–2.47 Å, 1 Si at 2.37 Å, 5 Tm at 2.92–3.24 Å
Si ×8 at 0.6550 0.5036 0.5000; neighbours 2 Ir at 2.39 Å, 4 Tm at 2.85–3.22 Å
Ir ×8 at 0.7452 0.5193 0.0000; neighbours 5 Si at 2.36–2.47 Å, 5 Tm at 3.02–3.20 Å
Volume 326.2 Å³ per formula unit, formation energy -1658 kJ/mol
Same arrangement of atoms: Ho5Os4Ge10, Lu5Co4Ge10, Yb5Co4Ge10, Er5Ir4Si10